Crystal structure (computed, ±0.03 eV per atom)

RbHg3NCl8O2
Space group Cm (No. 8), 30 atoms in the conventional cell
Cell: a = 20.746 Å, b = 4.168 Å, c = 8.845 Å, β = 103.39 °
Rb ×2 at 0.9835 0.5000 0.8044; neighbours 10 Cl at 3.30–3.67 Å
Hg ×2 at 0.9708 0.0000 0.3174; neighbours 6 Cl at 2.31–2.99 Å
Hg ×2 at 0.6392 0.5000 0.2031; neighbours 6 Cl at 2.36–3.19 Å
Hg ×2 at 0.8006 0.0000 0.4355; neighbours 6 Cl at 2.37–2.99 Å
N ×2 at 0.8082 0.5000 0.0245; neighbours 1 O at 1.08 Å
Cl ×2 at 0.7502 0.0000 0.1610; neighbours 3 Hg at 2.41–3.19 Å
Cl ×2 at 0.7006 0.5000 0.4642; neighbours 3 Hg at 2.36–2.99 Å
Cl ×2 at 0.8409 0.0000 0.7088; neighbours 1 Hg at 2.37 Å, 2 Rb at 3.56 Å
Cl ×2 at 0.6169 0.5000 0.9289; neighbours 1 Hg at 2.36 Å, 2 Rb at 3.44 Å
Cl ×2 at 0.8854 0.5000 0.4013; neighbours 4 Hg at 2.79–2.94 Å, 1 Rb at 3.67 Å
Cl ×2 at 0.9089 0.0000 0.0578; neighbours 1 Hg at 2.36 Å, 2 Rb at 3.66 Å
Cl ×2 at 0.5528 0.0000 0.2078; neighbours 4 Hg at 2.76–2.99 Å, 1 Rb at 3.52 Å
Cl ×2 at 0.5349 0.5000 0.5687; neighbours 1 Hg at 2.31 Å, 2 Rb at 3.30 Å
O ×2 at 0.6755 0.0000 0.7685
O ×2 at 0.7818 0.5000 0.9046; neighbours 1 N at 1.08 Å
Volume 372.0 Å³ per formula unit, formation energy -9.06 eV per formula unit